Relaxed crystal structures (computed, ±1.2 kcal/mol per atom)

### NaYIn2
Space group P4/mmm (No. 123), 4 atoms in the conventional cell
Cell: a = 5.258 Å, c = 3.667 Å
Na ×1; neighbours 8 In at 3.21 Å, 2 Na at 3.67 Å, 4 Y at 3.72 Å
Y ×1; neighbours 8 In at 3.21 Å, 2 Y at 3.67 Å, 4 Na at 3.72 Å
In ×2; neighbours 4 Y at 3.21 Å, 4 Na at 3.21 Å
Volume 101.4 Å³ per formula unit, formation energy −35 kcal/mol

### Er3ScS6
Space group P2_1/m (No. 11), 20 atoms in the conventional cell
Cell: a = 10.716 Å, b = 3.846 Å, c = 11.079 Å, β = 108.34 °
Er ×2; neighbours 6 S at 2.63–2.73 Å
Er ×2; neighbours 7 S at 2.63–2.91 Å
Er ×2; neighbours 6 S at 2.64–2.71 Å
Sc ×2; neighbours 8 S at 2.66–3.01 Å
S ×2; neighbours 4 Er at 2.63–2.83 Å
S ×2; neighbours 3 Er at 2.69–2.71 Å, 2 Sc at 3.01 Å
S ×2; neighbours 4 Er at 2.64–2.72 Å
S ×2; neighbours 3 Er at 2.73–2.80 Å, 2 Sc at 2.86 Å
S ×2; neighbours 3 Sc at 2.66–2.75 Å, 2 Er at 2.91 Å
S ×2; neighbours 3 Er at 2.63–2.64 Å, 1 Sc at 2.69 Å
Volume 216.7 Å³ per formula unit, formation energy −525 kcal/mol

* * *

### ZnTi2O4
Space group R3m (No. 160), 42 atoms in the conventional cell
Cell: a = 5.891 Å, c = 15.070 Å
Ti ×3 at 0.3333 0.6667 0.4207; neighbours 4 O at 1.84–1.86 Å
Ti ×9 at 0.3202 0.1601 0.5428; neighbours 6 O at 2.03–2.11 Å, 2 Ti at 2.83 Å
Zn ×3 at 0.6667 0.3333 0.3382; neighbours 4 O at 1.96 Å
Zn ×3 at 0.0000 0.0000 0.3680; neighbours 6 O at 2.07–2.14 Å
O ×9 at 0.1602 0.8398 0.4597; neighbours 3 Ti at 1.86–2.06 Å, 1 Zn at 2.14 Å
O ×3 at 0.0000 0.0000 0.6317; neighbours 4 Ti at 1.84–2.11 Å
O ×3 at 0.6667 0.3333 0.4685; neighbours 1 Zn at 1.96 Å, 3 Ti at 2.09 Å
O ×9 at 0.9842 0.4921 0.6163; neighbours 2 Zn at 1.97–2.07 Å, 2 Ti at 2.03 Å
Volume 75.5 Å³ per formula unit, formation energy -435 kcal/mol

### SrCu7In6
Space group Cmcm (No. 63), 112 atoms in the conventional cell
Cell: a = 12.610 Å, b = 12.510 Å, c = 12.504 Å
Sr ×8 at 0.7519 0.0000 0.0000; neighbours 12 In at 3.48–3.59 Å, 12 Cu at 3.58–3.93 Å
In ×16 at 0.6375 0.2511 0.0638; neighbours 7 Cu at 2.62–2.91 Å, 4 In at 2.96–3.47 Å, 2 Sr at 3.50–3.55 Å
In ×8 at 0.5000 0.8872 0.0683; neighbours 6 Cu at 2.69–2.97 Å, 5 In at 2.96–3.30 Å, 2 Sr at 3.58 Å
In ×8 at 0.8652 0.0838 0.2500; neighbours 7 Cu at 2.62–2.84 Å, 4 In at 3.00–3.40 Å, 2 Sr at 3.59 Å
In ×8 at 0.6393 0.0437 0.7500; neighbours 7 Cu at 2.60–3.00 Å, 4 In at 3.00–3.51 Å, 2 Sr at 3.48 Å
In ×8 at 0.5000 0.5609 0.6151; neighbours 5 Cu at 2.68–2.88 Å, 6 In at 2.99–3.37 Å, 2 Sr at 3.53 Å
Cu ×8 at 0.5000 0.9097 0.6455; neighbours 4 Cu at 2.54–2.68 Å, 6 In at 2.69–2.85 Å, 2 Sr at 3.83 Å
Cu ×8 at 0.1715 0.1307 0.7500; neighbours 4 Cu at 2.53–2.69 Å, 6 In at 2.62–2.88 Å, 2 Sr at 3.66 Å
Cu ×16 at 0.6717 0.7676 0.1458; neighbours 5 Cu at 2.53–2.74 Å, 5 In at 2.62–2.80 Å, 2 Sr at 3.58–3.93 Å
Cu ×4 at 0.5000 0.7360 0.7500; neighbours 6 Cu at 2.52 Å, 6 In at 2.76–2.91 Å
Cu ×4 at 0.5000 0.7615 0.2500; neighbours 6 Cu at 2.53 Å, 6 In at 2.76–3.00 Å
Cu ×8 at 0.5000 0.6506 0.4187; neighbours 3 Cu at 2.53–2.74 Å, 7 In at 2.68–2.97 Å, 2 Sr at 3.79 Å
Cu ×8 at 0.3280 0.1612 0.2500; neighbours 6 Cu at 2.52–2.71 Å, 4 In at 2.60–2.62 Å, 2 Sr at 3.85 Å
Volume 246.6 Å³ per formula unit, formation energy -73 kcal/mol

### LaVS3
Space group Pnma (No. 62), 20 atoms in the conventional cell
Cell: a = 7.747 Å, b = 3.830 Å, c = 13.152 Å
La ×4 at 0.9161 0.2500 0.1682; neighbours 9 S at 2.95–3.12 Å
V ×4 at 0.6438 0.2500 0.9501; neighbours 6 S at 2.33–2.51 Å
S ×4 at 0.5246 0.2500 0.1125; neighbours 3 V at 2.33–2.46 Å, 2 La at 3.00–3.12 Å
S ×4 at 0.6678 0.2500 0.5046; neighbours 2 V at 2.51 Å, 3 La at 2.95–3.00 Å
S ×4 at 0.7983 0.2500 0.7891; neighbours 1 V at 2.43 Å, 4 La at 2.98 Å
Volume 97.6 Å³ per formula unit, formation energy -207 kcal/mol